Mixtures of solids and their lowest-energy products at 0 K (computed)

Yb2O3 + Tc: no products of lower energy found

EuI2 + TiI4: no products of lower energy found

CF4 + 2 Sr = C + 2 SrF2
Formation energies (kcal/mol): CF4 -230.2; Sr 0.0; C 0.0; SrF2 -294.4.
ΔE = 1×(0.0) + 2×(-294.4) − 1×(-230.2) − 2×(0.0) ≈ -359 ± 3 kcal/mol

CdO + PuO2: no products of lower energy found

GeI2 + Pb = Ge + PbI2
Formation energies (kcal/mol): GeI2 -21.4; Pb 0.0; Ge 0.0; PbI2 -41.8.
ΔE = 1×(0.0) + 1×(-41.8) − 1×(-21.4) − 1×(0.0) ≈ -20 ± 1.8 kcal/mol

Li2Te + SrTe: no products of lower energy found

---

Crystal structures of YbO3 (±3 kJ/mol)

1) P2_1/m, 46.8 Å³ per formula unit, energy above the lowest 0.0 kJ/mol; a = 3.890 Å, b = 3.650 Å, c = 6.655 Å, β = 97.5 °
   Yb (0.287, 0.250, 0.670): 9 O at 2.18–3.16 Å
   O (0.346, 0.250, 0.148): 1 O at 1.33 Å, 3 Yb at 2.53–3.16 Å
   O (0.009, 0.250, 0.164): 1 O at 1.33 Å, 2 Yb at 2.49 Å
   O (0.753, 0.250, 0.519): 4 Yb at 2.18–2.21 Å
2) C2/m, 47.2 Å³ per formula unit, energy above the lowest 8.9 kJ/mol; a = 11.710 Å, b = 4.017 Å, c = 4.016 Å, β = 91.1 °
   Yb (0.164, 0.500, 0.740): 10 O at 2.17–2.70 Å
   O (0.459, 0.833, 0.724): 1 O at 1.34 Å, 3 Yb at 2.43–2.70 Å
   O (0.234, 0.000, 0.752): 4 Yb at 2.17–2.34 Å

---

Mixtures of solids and their lowest-energy products at 0 K

Yb2O3 + Os: no products of lower energy found
Cr2O3 + 2 Ac -> 2 Cr + Ac2O3   -6.55 ± 0.14 eV